## Relaxed crystal structure (calculated, from a machine-learned potential, ±0.03 eV/atom)

TiO
Space group P1 (No. 1), 100 atoms in the conventional cell
Cell: a = 10.148 Å, b = 10.488 Å, c = 10.899 Å, α = 80.50 °, β = 88.17 °, γ = 86.88 °
Ti: neighbours 3 to 6 O at 1.88–2.80 Å, 0 to 7 Ti at 2.52–2.90 Å
O: neighbours 3 to 5 Ti at 1.88–2.80 Å
Volume 22.8 Å³ per formula unit, formation energy -2.464 eV/atom